## Relaxed crystal structures (computed, machine-learned potential, ±0.7 kcal/mol per atom)

KMgMn16O32
Space group P1 (No. 1), 50 atoms in the conventional cell
Cell: a = 5.723 Å, b = 9.280 Å, c = 10.283 Å, α = 87.89 °, β = 89.85 °, γ = 89.94 °
K ×1 at 0.0012 0.4992 0.4296; neighbours 11 O at 2.49–3.46 Å
Mg ×1 at 0.9970 0.5236 0.6782; neighbours 5 O at 1.95–2.03 Å
Mn ×1 at 0.5006 0.6635 0.1582; neighbours 6 O at 1.89–1.93 Å
Mn ×1 at 0.0008 0.6676 0.1550; neighbours 6 O at 1.87–1.92 Å
Mn ×1 at 0.5008 0.1744 0.3568; neighbours 6 O at 1.88–1.92 Å
Mn ×1 at 0.0005 0.1703 0.3546; neighbours 6 O at 1.86–1.93 Å
Mn ×1 at 0.9997 0.8364 0.6459; neighbours 6 O at 1.84–1.96 Å
Mn ×1 at 0.4992 0.8253 0.6389; neighbours 6 O at 1.90–2.03 Å
Mn ×1 at 0.0006 0.3245 0.8559; neighbours 6 O at 1.82–2.06 Å
Mn ×1 at 0.5010 0.3484 0.8414; neighbours 6 O at 1.91–2.06 Å
Mn ×1 at 0.7485 0.1629 0.6599; neighbours 6 O at 1.87–1.97 Å
Mn ×1 at 0.2473 0.1638 0.6593; neighbours 6 O at 1.88–1.94 Å
Mn ×1 at 0.7470 0.6845 0.8596; neighbours 6 O at 1.87–1.98 Å
Mn ×1 at 0.2513 0.6840 0.8593; neighbours 6 O at 1.87–1.98 Å
Mn ×1 at 0.7525 0.3260 0.1475; neighbours 6 O at 1.86–1.94 Å
Mn ×1 at 0.2527 0.3262 0.1471; neighbours 6 O at 1.89–1.93 Å
Mn ×1 at 0.7498 0.8436 0.3377; neighbours 6 O at 1.87–1.92 Å
Mn ×1 at 0.2506 0.8438 0.3378; neighbours 6 O at 1.87–1.92 Å
O ×1 at 0.7568 0.3047 0.9686; neighbours 3 Mn at 1.82–2.00 Å
O ×1 at 0.2516 0.3071 0.9650; neighbours 3 Mn at 1.83–1.94 Å
O ×1 at 0.7527 0.9640 0.6361; neighbours 3 Mn at 1.84–1.94 Å
O ×1 at 0.2464 0.9635 0.6359; neighbours 3 Mn at 1.84–1.93 Å
O ×1 at 0.7499 0.0421 0.3640; neighbours 3 Mn at 1.86–1.88 Å
O ×1 at 0.2514 0.0421 0.3642; neighbours 3 Mn at 1.86–1.88 Å
O ×1 at 0.7492 0.6990 0.0405; neighbours 3 Mn at 1.87–1.89 Å
O ×1 at 0.2522 0.6988 0.0404; neighbours 3 Mn at 1.87–1.89 Å
O ×1 at 0.9998 0.8057 0.4580; neighbours 3 Mn at 1.92–1.96 Å, 1 K at 2.87 Å
O ×1 at 0.4998 0.8067 0.4555; neighbours 3 Mn at 1.90 Å
O ×1 at 0.0021 0.4610 0.1469; neighbours 3 Mn at 1.90–1.92 Å, 1 K at 2.94 Å
O ×1 at 0.5018 0.4597 0.1404; neighbours 3 Mn at 1.89–1.91 Å
O ×1 at 0.4998 0.5514 0.8645; neighbours 3 Mn at 1.88–1.91 Å
O ×1 at 0.9993 0.5453 0.8666; neighbours 3 Mn at 1.93–2.06 Å, 1 Mg at 1.95 Å
O ×1 at 0.4992 0.1970 0.5414; neighbours 3 Mn at 1.90–1.92 Å
O ×1 at 0.9982 0.1992 0.5395; neighbours 3 Mn at 1.91–1.93 Å, 1 K at 2.97 Å
O ×1 at 0.4973 0.1532 0.7797; neighbours 3 Mn at 1.89–1.94 Å
O ×1 at 0.9985 0.1416 0.7847; neighbours 3 Mn at 1.87–1.93 Å
O ×1 at 0.9991 0.8173 0.8332; neighbours 3 Mn at 1.91–1.93 Å
O ×1 at 0.4988 0.8145 0.8281; neighbours 3 Mn at 1.88–1.94 Å
O ×1 at 0.0005 0.8603 0.2156; neighbours 3 Mn at 1.91 Å
O ×1 at 0.5006 0.8590 0.2157; neighbours 3 Mn at 1.90–1.93 Å
O ×1 at 0.5019 0.1919 0.1705; neighbours 3 Mn at 1.90 Å
O ×1 at 0.0026 0.1912 0.1699; neighbours 3 Mn at 1.90 Å
O ×1 at 0.7509 0.6500 0.2801; neighbours 3 Mn at 1.91–1.92 Å, 1 K at 2.49 Å
O ×1 at 0.2497 0.6502 0.2800; neighbours 3 Mn at 1.90–1.92 Å, 1 K at 2.49 Å
O ×1 at 0.7508 0.3077 0.3357; neighbours 3 Mn at 1.90–1.94 Å, 1 K at 2.51 Å
O ×1 at 0.2507 0.3078 0.3349; neighbours 3 Mn at 1.90–1.93 Å, 1 K at 2.50 Å
O ×1 at 0.7657 0.3621 0.7183; neighbours 3 Mn at 1.97 Å, 1 Mg at 2.03 Å, 1 K at 3.46 Å
O ×1 at 0.2241 0.3618 0.7135; neighbours 3 Mn at 1.94–2.06 Å, 1 Mg at 2.01 Å, 1 K at 3.39 Å
O ×1 at 0.7667 0.6857 0.6672; neighbours 3 Mn at 1.94–2.02 Å, 1 Mg at 2.00 Å, 1 K at 3.32 Å
O ×1 at 0.2307 0.6849 0.6673; neighbours 3 Mn at 1.94–2.03 Å, 1 Mg at 2.01 Å, 1 K at 3.32 Å
Volume 545.8 Å³ per formula unit, formation energy -2175 kcal/mol

---

Li7CoOF7
Space group Pmm2 (No. 25), 16 atoms in the conventional cell
Cell: a = 2.870 Å, b = 8.103 Å, c = 5.734 Å
Li ×1 at 0.5000 0.5000 0.2285; neighbours 2 O at 1.95 Å, 4 F at 2.09–2.11 Å
Li ×1 at 0.5000 0.0000 0.2465; neighbours 6 F at 1.97–2.03 Å
Li ×1 at 0.5000 0.0000 0.7540; neighbours 6 F at 1.94–2.05 Å
Li ×2 at 0.0000 0.7633 0.4919; neighbours 6 F at 1.92–2.13 Å
Li ×2 at 0.0000 0.7475 0.0141; neighbours 5 F at 1.99–2.12 Å, 1 O at 2.01 Å
Co ×1 at 0.5000 0.5000 0.7714; neighbours 2 O at 1.94 Å, 4 F at 2.12 Å
O ×1 at 0.0000 0.5000 0.9978; neighbours 2 Co at 1.94 Å, 4 Li at 1.95–2.01 Å
F ×1 at 0.0000 0.5000 0.4975; neighbours 4 Li at 2.11–2.13 Å, 2 Co at 2.13 Å
F ×1 at 0.0000 0.0000 0.0012; neighbours 6 Li at 2.01–2.05 Å
F ×1 at 0.0000 0.0000 0.4977; neighbours 6 Li at 1.92–2.05 Å
F ×2 at 0.5000 0.7605 0.7414; neighbours 5 Li at 1.94–2.12 Å, 1 Co at 2.12 Å
F ×2 at 0.5000 0.7574 0.2552; neighbours 6 Li at 1.97–2.09 Å
Volume 133.4 Å³ per formula unit, formation energy -1067 kcal/mol


## Relaxed crystal structure (±3 kJ/mol per atom)

### Fe25Si11O48
Space group Cm (No. 8), 168 atoms in the conventional cell
Cell: a = 10.048 Å, b = 17.354 Å, c = 10.076 Å, β = 109.36 °
Fe ×4 at 0.9801 0.0843 0.1855; neighbours 6 O at 2.02–2.15 Å
Fe ×4 at 0.2296 0.3311 0.1866; neighbours 6 O at 2.02–2.16 Å
Fe ×2 at 0.2917 0.5000 0.3758; neighbours 4 O at 1.88–1.93 Å
Fe ×4 at 0.9792 0.2488 0.1897; neighbours 6 O at 2.10–2.16 Å
Fe ×4 at 0.9752 0.4149 0.1819; neighbours 6 O at 2.05–2.17 Å
Fe ×4 at 0.9810 0.0841 0.6897; neighbours 6 O at 2.02–2.16 Å
Fe ×2 at 0.2320 0.5000 0.6948; neighbours 6 O at 2.02–2.18 Å
Fe ×4 at 0.9809 0.1680 0.4379; neighbours 6 O at 2.02–2.16 Å
Fe ×2 at 0.9790 0.5000 0.4373; neighbours 6 O at 1.93–2.06 Å
Fe ×2 at 0.4773 0.5000 0.9346; neighbours 6 O at 2.11–2.15 Å
Fe ×2 at 0.7276 0.5000 0.1843; neighbours 6 O at 2.11–2.13 Å
Fe ×4 at 0.9776 0.2495 0.6870; neighbours 6 O at 2.11–2.13 Å
Fe ×4 at 0.9802 0.5844 0.6911; neighbours 6 O at 2.10–2.14 Å
Fe ×4 at 0.9795 0.3335 0.9375; neighbours 6 O at 2.12–2.14 Å
Fe ×4 at 0.7287 0.3337 0.6870; neighbours 6 O at 2.10–2.14 Å
Si ×4 at 0.1651 0.3339 0.4985; neighbours 4 O at 1.64–1.67 Å
Si ×4 at 0.2916 0.3320 0.8750; neighbours 4 O at 1.64 Å
Si ×4 at 0.7930 0.3344 0.3772; neighbours 4 O at 1.64–1.66 Å
Si ×4 at 0.1658 0.1669 0.9997; neighbours 4 O at 1.65 Å
Si ×2 at 0.6689 0.5000 0.4987; neighbours 4 O at 1.64–1.68 Å
Si ×2 at 0.1674 0.5000 0.0000; neighbours 4 O at 1.64–1.66 Å
Si ×2 at 0.7912 0.5000 0.8745; neighbours 4 O at 1.64 Å
O ×2 at 0.3409 0.5000 0.0566; neighbours 1 Si at 1.64 Å, 3 Fe at 2.12–2.14 Å
O ×4 at 0.1079 0.2445 0.0580; neighbours 1 Si at 1.65 Å, 3 Fe at 2.09–2.14 Å
O ×4 at 0.1086 0.4225 0.0570; neighbours 1 Si at 1.65 Å, 3 Fe at 2.12–2.16 Å
O ×4 at 0.3575 0.4119 0.3091; neighbours 4 Fe at 1.88–2.02 Å
O ×4 at 0.1204 0.1670 0.3174; neighbours 1 Si at 1.64 Å, 3 Fe at 2.11–2.14 Å
O ×4 at 0.8497 0.1691 0.0475; neighbours 1 Si at 1.64 Å, 3 Fe at 2.10–2.15 Å
O ×2 at 0.0884 0.5000 0.3119; neighbours 4 Fe at 1.93–2.05 Å
O ×2 at 0.3565 0.5000 0.5734; neighbours 4 Fe at 1.88–2.02 Å
O ×2 at 0.8471 0.5000 0.0473; neighbours 1 Si at 1.64 Å, 3 Fe at 2.11–2.13 Å
O ×4 at 0.8398 0.3335 0.0578; neighbours 1 Si at 1.65 Å, 3 Fe at 2.07–2.16 Å
O ×4 at 0.1079 0.3337 0.3257; neighbours 1 Si at 1.64 Å, 3 Fe at 2.13 Å
O ×4 at 0.1069 0.2566 0.5584; neighbours 1 Si at 1.65 Å, 3 Fe at 2.10–2.14 Å
O ×4 at 0.6079 0.5895 0.0584; neighbours 1 Si at 1.65 Å, 3 Fe at 2.09–2.15 Å
O ×4 at 0.1039 0.5870 0.5539; neighbours 1 Si at 1.67 Å, 3 Fe at 2.06–2.18 Å
O ×4 at 0.3504 0.4094 0.8193; neighbours 1 Si at 1.64 Å, 3 Fe at 2.11–2.14 Å
O ×4 at 0.8512 0.4139 0.3217; neighbours 1 Si at 1.66 Å, 3 Fe at 2.06–2.17 Å
O ×4 at 0.8524 0.2587 0.3174; neighbours 1 Si at 1.64 Å, 3 Fe at 2.10–2.15 Å
O ×4 at 0.1173 0.3326 0.8161; neighbours 1 Si at 1.65 Å, 3 Fe at 2.10–2.13 Å
O ×4 at 0.8508 0.3340 0.5508; neighbours 1 Si at 1.65 Å, 3 Fe at 2.12 Å
O ×2 at 0.6111 0.5000 0.3258; neighbours 1 Si at 1.64 Å, 3 Fe at 2.12–2.15 Å
O ×4 at 0.1083 0.1667 0.8262; neighbours 1 Si at 1.65 Å, 3 Fe at 2.10–2.13 Å
O ×4 at 0.8383 0.1663 0.5581; neighbours 1 Si at 1.64 Å, 3 Fe at 2.13–2.16 Å
O ×2 at 0.1090 0.5000 0.8253; neighbours 1 Si at 1.66 Å, 3 Fe at 2.08–2.12 Å
O ×2 at 0.8462 0.5000 0.5557; neighbours 1 Si at 1.68 Å, 3 Fe at 2.06–2.14 Å
O ×4 at 0.6125 0.5772 0.5586; neighbours 1 Si at 1.65 Å, 3 Fe at 2.10–2.16 Å
O ×4 at 0.8501 0.5775 0.8168; neighbours 1 Si at 1.65 Å, 3 Fe at 2.10–2.12 Å
O ×4 at 0.8493 0.2455 0.8155; neighbours 1 Si at 1.65 Å, 3 Fe at 2.11 Å
O ×2 at 0.6183 0.5000 0.8185; neighbours 1 Si at 1.64 Å, 3 Fe at 2.12 Å
Volume 828.8 Å³ per formula unit, formation energy -17364 kJ/mol